## Crystal structures (calculated, machine-learned potential, ±0.05 eV per atom)

Mg3H16P2O16
Space group C2/m (No. 12), 74 atoms in the conventional cell
Cell: a = 9.987 Å, b = 13.166 Å, c = 4.628 Å, β = 105.11 °
Mg ×2 at 0.0000 0.0000 0.0000
Mg ×4 at 0.5000 0.1106 0.0000
P ×4 at 0.6855 0.0000 0.6159
H ×8 at 0.4601 0.7176 0.7172
H ×8 at 0.3723 0.8032 0.5149
H ×8 at 0.1881 0.8732 0.9562
H ×8 at 0.1250 0.9178 0.6386
O ×8 at 0.5988 0.3861 0.8088
O ×8 at 0.4004 0.2243 0.7184
O ×8 at 0.6553 0.0972 0.7715
O ×4 at 0.3961 0.0000 0.7143
O ×4 at 0.1576 0.0000 0.3739
Volume 293.8 Å³ per formula unit, formation energy -66.42 eV per formula unit

---

MgHPO9
Space group P1 (No. 1), 12 atoms in the conventional cell
Cell: a = 5.686 Å, b = 5.747 Å, c = 7.377 Å, α = 73.80 °, β = 73.01 °, γ = 60.39 °
Mg ×1 at 0.8221 0.3753 0.5555
P ×1 at 0.4719 0.0206 0.6264
H ×1 at 0.4192 0.9711 0.8273
O ×1 at 0.6416 0.1741 0.5673
O ×1 at 0.1952 0.1864 0.5655
O ×1 at 0.6275 0.7465 0.5621
O ×1 at 0.8939 0.4992 0.1917
O ×1 at 0.7173 0.2977 0.9372
O ×1 at 0.2339 0.7137 0.3383
O ×1 at 0.1756 0.9213 0.2241
O ×1 at 0.8283 0.7183 0.0917
O ×1 at 0.4939 0.3351 0.0334
Volume 197.8 Å³ per formula unit, formation energy -13.31 eV per formula unit